T3TiF6 (I4/mmm), T = K, Rb and Cs (computed, machine-learned potential, ±0.03 eV per atom)

| compound | a (Å) | c (Å) | T–F distance (Å) | formation energy from the elements (eV per formula unit) |
| --- | --- | --- | --- | --- |
| K3TiF6 | 6.274 | 8.705 | 2.44 | -32.78 |
| Rb3TiF6 | 6.476 | 9.001 | 2.59 | -32.79 |
| Cs3TiF6 | 6.731 | 9.373 | 2.77 | -32.97 |

* * *

Fe9Ti7O24 polymorphs (±6 kcal/mol)

a) P1, 412.4 Å³ per formula unit, energy above the lowest 0.0 kcal/mol
   Ti: 6 O at 1.85–2.17 Å
   Fe: 6 O at 1.93–2.24 Å
   O: 1 to 2 Ti at 1.85–2.17 Å, 2 to 3 Fe at 1.93–2.24 Å
b) P1, 411.8 Å³ per formula unit, energy above the lowest 4.6 kcal/mol
   Ti: 6 O at 1.85–2.20 Å
   Fe: 6 O at 1.90–2.21 Å
   O: 1 to 2 Ti at 1.85–2.20 Å, 2 to 3 Fe at 1.90–2.21 Å

* * *

Crystal structures (±3 kJ/mol per atom)

Fe11Ti5O24
Space group P1 (No. 1), 40 atoms in the conventional cell
Cell: a = 7.422 Å, b = 7.425 Å, c = 8.747 Å, α = 66.82 °, β = 66.81 °, γ = 85.77 °
Ti ×1 at 0.0331 0.5302 0.6464; neighbours 6 O at 1.86–2.15 Å
Ti ×1 at 0.5312 0.5320 0.6469; neighbours 6 O at 1.88–2.10 Å
Ti ×1 at 0.5297 0.0320 0.6469; neighbours 6 O at 1.86–2.15 Å
Ti ×1 at 0.2791 0.2796 0.1478; neighbours 6 O at 1.86–2.09 Å
Ti ×1 at 0.7813 0.7819 0.1432; neighbours 6 O at 1.85–2.16 Å
Fe ×1 at 0.9685 0.9684 0.3540; neighbours 6 O at 2.05–2.14 Å
Fe ×1 at 0.4694 0.9690 0.3495; neighbours 6 O at 1.94–2.11 Å
Fe ×1 at 0.7173 0.2211 0.8536; neighbours 6 O at 2.02–2.17 Å
Fe ×1 at 0.7835 0.2828 0.1452; neighbours 6 O at 1.95–2.14 Å
Fe ×1 at 0.4694 0.4674 0.3541; neighbours 6 O at 2.04–2.17 Å
Fe ×1 at 0.2110 0.2112 0.8588; neighbours 6 O at 1.93–2.14 Å
Fe ×1 at 0.9704 0.4660 0.3554; neighbours 6 O at 1.94–2.11 Å
Fe ×1 at 0.2171 0.7167 0.8547; neighbours 6 O at 2.03–2.18 Å
Fe ×1 at 0.2812 0.7820 0.1459; neighbours 6 O at 1.95–2.13 Å
Fe ×1 at 0.7159 0.7210 0.8573; neighbours 6 O at 1.94–2.12 Å
Fe ×1 at 0.0333 0.0330 0.6428; neighbours 6 O at 1.95–2.14 Å
O ×1 at 0.7190 0.5388 0.7396; neighbours 2 Ti at 1.88–2.15 Å, 2 Fe at 1.99–2.17 Å
O ×1 at 0.0563 0.6900 0.4113; neighbours 1 Ti at 1.87 Å, 3 Fe at 2.05–2.12 Å
O ×1 at 0.2061 0.0496 0.0955; neighbours 3 Fe at 1.93–2.13 Å, 1 Ti at 2.09 Å
O ×1 at 0.4761 0.7790 0.2459; neighbours 3 Fe at 1.94–2.12 Å, 1 Ti at 2.08 Å
O ×1 at 0.2055 0.0532 0.4001; neighbours 3 Fe at 1.94–2.14 Å, 1 Ti at 2.06 Å
O ×1 at 0.5388 0.2097 0.1013; neighbours 1 Ti at 1.88 Å, 3 Fe at 2.02–2.14 Å
O ×1 at 0.2263 0.0321 0.7433; neighbours 3 Fe at 1.94–2.15 Å, 1 Ti at 2.07 Å
O ×1 at 0.5549 0.1898 0.4100; neighbours 1 Ti at 1.88 Å, 3 Fe at 2.04–2.13 Å
O ×1 at 0.9538 0.3063 0.9012; neighbours 3 Fe at 1.93–2.15 Å, 1 Ti at 2.07 Å
O ×1 at 0.7080 0.5509 0.0952; neighbours 3 Fe at 1.94–2.13 Å, 1 Ti at 2.07 Å
O ×1 at 0.2894 0.4619 0.6064; neighbours 2 Ti at 1.86–2.10 Å, 2 Fe at 2.07–2.14 Å
O ×1 at 0.9760 0.2821 0.2456; neighbours 3 Fe at 1.94–2.14 Å, 1 Ti at 2.07 Å
O ×1 at 0.0259 0.7199 0.7394; neighbours 1 Ti at 1.87 Å, 3 Fe at 2.03–2.14 Å
O ×1 at 0.7001 0.5530 0.4127; neighbours 2 Ti at 1.88–2.16 Å, 2 Fe at 1.99–2.17 Å
O ×1 at 0.3115 0.4376 0.9064; neighbours 2 Ti at 1.89–2.07 Å, 2 Fe at 2.07–2.13 Å
O ×1 at 0.0349 0.7065 0.1084; neighbours 1 Ti at 1.86 Å, 3 Fe at 2.07–2.13 Å
O ×1 at 0.4635 0.7927 0.5925; neighbours 2 Ti at 1.88–2.15 Å, 2 Fe at 1.99–2.18 Å
O ×1 at 0.7761 0.9707 0.2382; neighbours 1 Ti at 1.88 Å, 3 Fe at 2.05–2.13 Å
O ×1 at 0.4514 0.8043 0.9002; neighbours 3 Fe at 1.95–2.13 Å, 1 Ti at 2.07 Å
O ×1 at 0.7870 0.9601 0.6045; neighbours 1 Ti at 1.87 Å, 3 Fe at 2.05–2.13 Å
O ×1 at 0.5246 0.2253 0.7340; neighbours 2 Ti at 1.86–2.10 Å, 2 Fe at 2.07–2.14 Å
O ×1 at 0.8070 0.9406 0.9098; neighbours 1 Ti at 1.85 Å, 3 Fe at 2.07–2.14 Å
O ×1 at 0.9554 0.3012 0.5981; neighbours 3 Fe at 1.95–2.11 Å, 1 Ti at 2.07 Å
O ×1 at 0.2755 0.4697 0.2383; neighbours 1 Ti at 1.86 Å, 3 Fe at 2.06–2.13 Å
Volume 405.4 Å³ per formula unit, formation energy -8642 kJ/mol

---

FeTiO4
Space group P1 (No. 1), 24 atoms in the conventional cell
Cell: a = 5.333 Å, b = 7.552 Å, c = 7.554 Å, α = 68.07 °, β = 79.94 °, γ = 69.37 °
Ti ×1 at 0.0626 0.3091 0.1266; neighbours 6 O at 1.93–1.98 Å
Ti ×1 at 0.5468 0.8108 0.1265; neighbours 6 O at 1.89–1.98 Å
Ti ×1 at 0.3152 0.5698 0.6241; neighbours 6 O at 1.90–1.97 Å
Ti ×1 at 0.8272 0.0618 0.6214; neighbours 6 O at 1.89–1.97 Å
Fe ×1 at 0.4987 0.4978 0.0002; neighbours 6 O at 1.83–1.88 Å
Fe ×1 at 0.2697 0.2546 0.5065; neighbours 6 O at 1.83–2.05 Å
Fe ×1 at 0.9795 0.9962 0.9960; neighbours 6 O at 1.83–2.01 Å
Fe ×1 at 0.7519 0.7500 0.4993; neighbours 6 O at 1.97–2.00 Å
O ×1 at 0.3332 0.3724 0.2208; neighbours 2 Fe at 1.83–2.02 Å, 1 Ti at 1.98 Å
O ×1 at 0.8240 0.8668 0.2211; neighbours 2 Fe at 1.84–1.98 Å, 1 Ti at 1.98 Å
O ×1 at 0.5779 0.6115 0.7375; neighbours 2 Fe at 1.88–1.97 Å, 1 Ti at 1.93 Å
O ×1 at 0.0737 0.1106 0.7450; neighbours 2 Fe at 1.83–2.05 Å, 1 Ti at 1.94 Å
O ×1 at 0.7844 0.2670 0.0206; neighbours 2 Fe at 1.84–2.00 Å, 1 Ti at 1.97 Å
O ×1 at 0.2998 0.7493 0.0150; neighbours 2 Fe at 1.85–2.01 Å, 1 Ti at 1.94 Å
O ×1 at 0.0596 0.4999 0.5234; neighbours 2 Fe at 1.83–1.99 Å, 1 Ti at 1.97 Å
O ×1 at 0.5461 0.0214 0.5172; neighbours 2 Fe at 1.84–2.00 Å, 1 Ti at 1.97 Å
O ×1 at 0.0104 0.2030 0.4005; neighbours 1 Fe at 1.92 Å, 2 Ti at 1.93 Å
O ×1 at 0.4841 0.6972 0.3928; neighbours 2 Ti at 1.89 Å, 1 Fe at 1.97 Å
O ×1 at 0.2472 0.4444 0.9000; neighbours 1 Fe at 1.87 Å, 2 Ti at 1.94–1.97 Å
O ×1 at 0.7300 0.9500 0.8934; neighbours 1 Fe at 1.84 Å, 2 Ti at 1.96 Å
O ×1 at 0.5192 0.3043 0.6041; neighbours 1 Fe at 1.83 Å, 2 Ti at 1.96 Å
O ×1 at 0.0175 0.8046 0.6055; neighbours 2 Ti at 1.89 Å, 1 Fe at 1.97 Å
O ×1 at 0.7526 0.5496 0.1006; neighbours 1 Fe at 1.87 Å, 2 Ti at 1.95 Å
O ×1 at 0.2389 0.0477 0.1019; neighbours 1 Fe at 1.92 Å, 2 Ti at 1.93 Å
Volume 66.0 Å³ per formula unit, formation energy -1278 kJ/mol

---

Fe4TiO8
Space group C2/m (No. 12), 26 atoms in the conventional cell
Cell: a = 9.987 Å, b = 5.893 Å, c = 5.812 Å, β = 124.01 °
Ti ×2 at 0.0000 0.5000 0.5000; neighbours 6 O at 1.94–2.00 Å
Fe ×4 at 0.3805 0.5000 0.6129; neighbours 4 O at 1.84–1.94 Å
Fe ×4 at 0.2500 0.7500 0.0000; neighbours 6 O at 1.97–2.05 Å
O ×8 at 0.0087 0.7382 0.7397; neighbours 2 Fe at 1.87–2.01 Å, 1 Ti at 1.94 Å
O ×4 at 0.2575 0.5000 0.2317; neighbours 3 Fe at 1.84–1.97 Å
O ×4 at 0.2411 0.5000 0.7463; neighbours 3 Fe at 1.94–2.05 Å, 1 Ti at 2.00 Å
Volume 141.7 Å³ per formula unit, formation energy -2464 kJ/mol

---

Fe7Ti5O18
Space group P1 (No. 1), 30 atoms in the conventional cell
Cell: a = 5.061 Å, b = 5.456 Å, c = 11.539 Å, α = 82.28 °, β = 77.38 °, γ = 89.77 °
Ti ×1 at 0.6192 0.3278 0.7636; neighbours 6 O at 1.86–2.10 Å
Ti ×1 at 0.0512 0.3426 0.9022; neighbours 6 O at 1.85–2.09 Å
Ti ×1 at 0.8781 0.1718 0.2385; neighbours 6 O at 1.87–2.15 Å
Ti ×1 at 0.3831 0.6699 0.2347; neighbours 6 O at 1.85–2.16 Å
Ti ×1 at 0.7098 0.0101 0.5706; neighbours 6 O at 1.84–2.21 Å
Fe ×1 at 0.2898 0.9880 0.4354; neighbours 6 O at 1.93–2.12 Å
Fe ×1 at 0.2194 0.5076 0.5672; neighbours 6 O at 2.00–2.19 Å
Fe ×1 at 0.5403 0.8376 0.9039; neighbours 6 O at 2.01–2.18 Å
Fe ×1 at 0.1118 0.8292 0.7633; neighbours 6 O at 2.03–2.19 Å
Fe ×1 at 0.9456 0.6669 0.0926; neighbours 6 O at 1.90–2.19 Å
Fe ×1 at 0.4590 0.1600 0.0963; neighbours 6 O at 2.05–2.21 Å
Fe ×1 at 0.7916 0.4931 0.4294; neighbours 6 O at 2.02–2.19 Å
O ×1 at 0.0961 0.9179 0.1730; neighbours 2 Ti at 1.90–2.15 Å, 2 Fe at 1.99–2.21 Å
O ×1 at 0.1669 0.6519 0.3879; neighbours 1 Ti at 1.85 Å, 3 Fe at 2.02–2.19 Å
O ×1 at 0.2966 0.4709 0.7385; neighbours 2 Ti at 1.87–2.06 Å, 2 Fe at 2.08–2.19 Å
O ×1 at 0.4562 0.2459 0.4968; neighbours 3 Fe at 1.93–2.11 Å, 1 Ti at 2.05 Å
O ×1 at 0.5013 0.9871 0.7239; neighbours 2 Ti at 1.84–2.09 Å, 2 Fe at 2.09–2.18 Å
O ×1 at 0.6080 0.8121 0.0726; neighbours 3 Fe at 1.93–2.07 Å, 1 Ti at 2.02 Å
O ×1 at 0.0347 0.8608 0.5963; neighbours 1 Ti at 1.89 Å, 3 Fe at 2.03–2.17 Å
O ×1 at 0.1662 0.6834 0.9352; neighbours 3 Fe at 1.90–2.11 Å, 1 Ti at 2.06 Å
O ×1 at 0.7735 0.5663 0.8314; neighbours 2 Ti at 1.86–2.09 Å, 2 Fe at 2.04–2.18 Å
O ×1 at 0.2191 0.4239 0.1743; neighbours 2 Ti at 1.87–2.15 Å, 2 Fe at 2.05–2.19 Å
O ×1 at 0.8444 0.3128 0.0633; neighbours 2 Ti at 1.91–2.11 Å, 2 Fe at 2.06–2.09 Å
O ×1 at 0.9614 0.1395 0.3904; neighbours 2 Ti at 1.88–2.21 Å, 2 Fe at 1.99–2.17 Å
O ×1 at 0.3640 0.1912 0.9288; neighbours 2 Ti at 1.85–2.10 Å, 2 Fe at 2.08–2.15 Å
O ×1 at 0.5390 0.0115 0.2730; neighbours 2 Ti at 1.87–2.16 Å, 2 Fe at 2.01–2.21 Å
O ×1 at 0.5598 0.7660 0.5060; neighbours 1 Ti at 1.85 Å, 3 Fe at 2.05–2.16 Å
O ×1 at 0.6977 0.5087 0.2607; neighbours 2 Ti at 1.88–2.07 Å, 2 Fe at 2.09–2.14 Å
O ×1 at 0.8370 0.3439 0.6097; neighbours 2 Ti at 1.87–2.07 Å, 2 Fe at 2.07–2.19 Å
O ×1 at 0.8792 0.1018 0.8405; neighbours 2 Ti at 1.88–2.06 Å, 2 Fe at 2.07–2.18 Å
Volume 308.0 Å³ per formula unit, formation energy -6989 kJ/mol

* * *

Fe11Ti5O24 polymorphs (±30 kJ/mol)

1) P1, 405.4 Å³ per formula unit, energy above the lowest 15.8 kJ/mol; a = 7.422 Å, b = 7.425 Å, c = 8.747 Å, α = 66.8 °, β = 66.8 °, γ = 85.8 °
   Ti: 6 O at 1.85–2.16 Å
   Fe: 6 O at 1.93–2.18 Å
   O: 1 to 2 Ti at 1.85–2.16 Å, 2 to 3 Fe at 1.93–2.18 Å

2) P1, 405.3 Å³ per formula unit, energy above the lowest 26.6 kJ/mol; a = 5.049 Å, b = 5.440 Å, c = 16.850 Å, α = 84.3 °, β = 81.4 °, γ = 62.4 °
   Ti: 6 O at 1.84–2.15 Å, 0 to 1 Fe at 2.83 Å
   Fe: 6 O at 1.93–2.19 Å, 0 to 1 Ti at 2.83 Å
   O: 1 to 2 Ti at 1.84–2.15 Å, 2 to 3 Fe at 1.93–2.19 Å

3) P1, 406.0 Å³ per formula unit, energy above the lowest 4.2 kJ/mol; a = 5.046 Å, b = 5.451 Å, c = 14.836 Å, α = 84.1 °, β = 89.9 °, γ = 89.9 °
   Ti: 6 O at 1.85–2.12 Å, 0 to 1 Fe at 2.84 Å
   Fe: 6 O at 1.92–2.20 Å, 0 to 1 Ti at 2.84 Å
   O: 1 to 2 Ti at 1.85–2.12 Å, 2 to 3 Fe at 1.92–2.20 Å

4) P1, 405.8 Å³ per formula unit, energy above the lowest 0.0 kJ/mol; a = 7.425 Å, b = 7.426 Å, c = 8.740 Å, α = 66.9 °, β = 66.9 °, γ = 85.7 °
   Ti: 6 O at 1.85–2.13 Å
   Fe: 6 O at 1.93–2.21 Å
   O: 1 to 2 Ti at 1.85–2.13 Å, 2 to 3 Fe at 1.93–2.21 Å

* * *

Fe11TiO16 polymorphs (±7 meV/atom)

A) P2_1, 295.6 Å³ per formula unit, relative energy 1 meV/atom; a = 5.938 Å, b = 11.865 Å, c = 8.393 Å, β = 90.0 °
   Ti: 6 O at 1.92–2.06 Å
   Fe: 4 to 6 O at 1.87–2.13 Å
   O: 3 to 4 Fe at 1.87–2.13 Å, 0 to 1 Ti at 1.92–2.06 Å
B) P1, 295.6 Å³ per formula unit, relative energy 0 meV/atom; a = 5.938 Å, b = 10.273 Å, c = 15.698 Å, α = 109.1 °, β = 100.9 °, γ = 90.0 °
   Ti: 6 O at 1.92–2.06 Å
   Fe: 4 to 6 O at 1.88–2.13 Å
   O: 3 to 4 Fe at 1.88–2.13 Å, 0 to 1 Ti at 1.92–2.06 Å

* * *

FeTiO3 polymorphs (±0.8 kcal/mol)

1) Cc, 51.5 Å³ per formula unit, energy above the lowest 2.3 kcal/mol
   Ti: 6 O at 1.85–2.20 Å
   Fe: 6 O at 2.01–2.20 Å
   O: 2 Ti at 1.89–2.10 Å, 2 Fe at 2.10 Å
   O: 2 Ti at 1.85–2.20 Å, 2 Fe at 2.01–2.17 Å
   O: 2 Ti at 1.85–2.07 Å, 2 Fe at 2.08–2.20 Å
2) Cmcm, 72.8 Å³ per formula unit, energy above the lowest 10.7 kcal/mol
   Ti: 5 O at 1.71–1.96 Å
   Fe: 5 O at 1.90–2.11 Å
   O: 2 Ti at 1.96 Å, 2 Fe at 2.11 Å
   O: 1 Ti at 1.71 Å, 1 Fe at 1.90 Å
3) P-1, 51.9 Å³ per formula unit, energy above the lowest 0.0 kcal/mol
   Ti: 6 O at 1.86–2.10 Å
   Fe: 6 O at 2.03–2.22 Å
   O: 2 Ti at 1.88–2.08 Å, 2 Fe at 2.03–2.22 Å
   O: 2 Ti at 1.86–2.08 Å, 2 Fe at 2.08–2.19 Å
   O: 2 Ti at 1.87–2.10 Å, 2 Fe at 2.10–2.13 Å

* * *

Li4Fe3TiO8 polymorphs (±7 meV/atom)

1) P1, 177.1 Å³ per formula unit, energy above the lowest 35 meV/atom; a = 4.952 Å, b = 5.581 Å, c = 6.408 Å, α = 90.7 °, β = 90.1 °, γ = 90.2 °
   Li: 4 O at 1.90–2.03 Å
   Ti: 4 O at 1.80–1.86 Å
   Fe: 4 O at 1.84–2.07 Å
   O: 0 to 1 Ti at 1.80–1.86 Å, 2 Li at 1.90–2.03 Å, 1 to 2 Fe at 1.84–2.07 Å
2) R-3m, 143.6 Å³ per formula unit, energy above the lowest 0 meV/atom; a = 5.870 Å, c = 14.435 Å
   Li: 6 O at 2.11–2.18 Å
   Ti: 6 O at 1.98 Å
   Fe: 6 O at 2.02–2.06 Å
   O: 2 to 3 Fe at 2.02–2.06 Å, 3 Li at 2.11–2.18 Å, 0 to 1 Ti at 1.98 Å

* * *

Fe7Ti5O18 polymorphs

A) P-1, 308.7 Å³ per formula unit, relative energy 0 meV/atom; a = 7.449 Å, b = 7.450 Å, c = 11.536 Å, α = 93.0 °, β = 104.1 °, γ = 94.4 °
   Ti: 6 O at 1.84–2.16 Å
   Fe: 6 O at 1.93–2.20 Å
   O: 1 to 2 Ti at 1.84–2.16 Å, 2 to 3 Fe at 1.93–2.20 Å
B) P1, 308.5 Å³ per formula unit, relative energy 0 meV/atom; a = 5.489 Å, b = 7.448 Å, c = 8.759 Å, α = 113.0 °, β = 105.6 °, γ = 96.0 °
   Ti: 6 O at 1.86–2.17 Å
   Fe: 6 O at 1.93–2.23 Å
   O: 1 to 2 Ti at 1.86–2.17 Å, 2 to 3 Fe at 1.93–2.23 Å
C) P1, 308.2 Å³ per formula unit, relative energy 1 meV/atom; a = 5.474 Å, b = 9.013 Å, c = 12.572 Å, α = 87.9 °, β = 86.5 °, γ = 84.9 °
   Ti: 6 O at 1.83–2.20 Å
   Fe: 6 O at 1.92–2.23 Å
   O: 1 to 2 Ti at 1.83–2.20 Å, 2 to 3 Fe at 1.92–2.23 Å
D) P1, 308.0 Å³ per formula unit, relative energy 7 meV/atom; a = 5.061 Å, b = 5.456 Å, c = 11.539 Å, α = 82.3 °, β = 77.4 °, γ = 89.8 °
   Ti: 6 O at 1.84–2.21 Å
   Fe: 6 O at 1.90–2.21 Å
   O: 1 to 2 Ti at 1.84–2.21 Å, 2 to 3 Fe at 1.90–2.21 Å